Polymorphs of Mg6CeAl (calculated, ±7 meV/atom)

1) Pm, 190.9 Å³ per formula unit, relative energy 0 meV/atom
   Ce: 2 Al at 3.08–3.26 Å, 12 Mg at 3.27–4.05 Å, 2 Ce at 4.94 Å
   Mg: 8 Mg at 3.03–3.25 Å, 1 Al at 3.25 Å, 2 Ce at 3.65–4.05 Å
   Mg: 1 Al at 3.01 Å, 6 Mg at 3.10–3.25 Å, 2 Ce at 3.27–3.28 Å
   Mg: 7 Mg at 3.10–3.29 Å, 2 Ce at 3.34 Å
   Mg: 2 Al at 2.87 Å, 7 Mg at 3.12–3.30 Å, 2 Ce at 3.28 Å
   Mg: 7 Mg at 3.15–3.30 Å, 2 Al at 3.23 Å, 2 Ce at 3.47 Å
   Mg: 9 Mg at 3.03–3.28 Å, 2 Ce at 3.30 Å
   Al: 6 Mg at 2.87–3.25 Å, 2 Ce at 3.08–3.26 Å
2) Pm, 190.6 Å³ per formula unit, relative energy 6 meV/atom
   Ce: 12 Mg at 3.17–4.14 Å, 2 Al at 3.18 Å, 2 Ce at 4.86 Å
   Mg: 8 Mg at 3.06–3.29 Å, 1 Al at 3.13 Å, 2 Ce at 3.39 Å
   Mg: 6 Mg at 2.95–3.29 Å, 1 Al at 3.24 Å, 2 Ce at 3.28 Å
   Mg: 2 Al at 3.19–3.26 Å, 8 Mg at 3.21–3.36 Å, 2 Ce at 3.48 Å
   Mg: 2 Al at 2.93 Å, 8 Mg at 3.06–3.32 Å, 2 Ce at 3.49–4.14 Å
   Mg: 7 Mg at 3.02–3.36 Å, 2 Ce at 3.19–3.33 Å, 2 Al at 3.27 Å
   Mg: 9 Mg at 2.95–3.28 Å, 2 Ce at 3.17–3.33 Å
   Al: 8 Mg at 2.93–3.27 Å, 2 Ce at 3.18 Å

* * *

Polymorphs of CeAl (±1.3 kJ/mol)

a) Cmcm, 49.3 Å³ per formula unit, energy above the lowest 0.0 kJ/mol; a = 9.122 Å, b = 7.631 Å, c = 5.666 Å
   Ce (0.676, 0.339, 0.750): 8 Al at 3.15–3.50 Å, 9 Ce at 3.21–4.94 Å
   Al (0.000, 0.195, 0.750): 2 Al at 2.72 Å, 8 Ce at 3.15–3.27 Å
   Al (0.000, 0.500, 0.000): 4 Al at 2.72–2.83 Å, 8 Ce at 3.36–3.50 Å
b) Pm-3m, 51.6 Å³ per formula unit, energy above the lowest 11.8 kJ/mol; a = 3.722 Å
   Ce (0.500, 0.500, 0.500): 8 Al at 3.22 Å, 6 Ce at 3.72 Å
   Al (0.000, 0.000, 0.000): 8 Ce at 3.22 Å

* * *

Crystal structures (±0.05 eV/atom)

Ce3Pd2PtAl3
Space group Pm (No. 6), 36 atoms in the conventional cell
Cell: a = 7.104 Å, b = 4.462 Å, c = 23.423 Å, β = 90.68 °
Ce ×1; neighbours 2 Pt at 2.92–3.77 Å, 4 Pd at 3.05–3.20 Å, 6 Al at 3.12–3.39 Å, 6 Ce at 3.63–4.46 Å
Ce ×1; neighbours 1 Pt at 2.89 Å, 5 Pd at 3.04–3.81 Å, 6 Al at 3.12–3.38 Å, 6 Ce at 3.62–4.46 Å
Ce ×1; neighbours 1 Pt at 2.90 Å, 5 Pd at 3.04–3.81 Å, 6 Al at 3.12–3.37 Å, 6 Ce at 3.61–4.46 Å
Ce ×1; neighbours 2 Pt at 2.89–3.78 Å, 4 Pd at 3.06–3.21 Å, 6 Al at 3.12–3.41 Å, 6 Ce at 3.63–4.46 Å
Ce ×1; neighbours 5 Pd at 2.87–3.22 Å, 6 Al at 3.13–3.41 Å, 6 Ce at 3.64–4.46 Å, 1 Pt at 3.77 Å
Ce ×1; neighbours 5 Pd at 2.86–3.22 Å, 6 Al at 3.12–3.41 Å, 6 Ce at 3.63–4.46 Å, 1 Pt at 3.80 Å
Ce ×1; neighbours 2 Pd at 2.88–3.81 Å, 4 Pt at 3.08–3.18 Å, 6 Al at 3.11–3.32 Å, 6 Ce at 3.62–4.46 Å
Ce ×1; neighbours 4 Pd at 2.89–3.86 Å, 6 Al at 3.11–3.34 Å, 2 Pt at 3.16 Å, 6 Ce at 3.61–4.46 Å
Ce ×1; neighbours 4 Pd at 2.89–3.86 Å, 6 Al at 3.12–3.34 Å, 2 Pt at 3.16 Å, 6 Ce at 3.63–4.46 Å
Ce ×1; neighbours 2 Pd at 2.87–3.80 Å, 4 Pt at 3.09–3.18 Å, 6 Al at 3.12–3.32 Å, 6 Ce at 3.63–4.46 Å
Ce ×1; neighbours 4 Pd at 2.85–3.79 Å, 2 Pt at 3.08 Å, 6 Al at 3.12–3.39 Å, 6 Ce at 3.64–4.46 Å
Ce ×1; neighbours 4 Pd at 2.85–3.79 Å, 2 Pt at 3.09 Å, 6 Al at 3.12–3.39 Å, 6 Ce at 3.63–4.46 Å
Al ×1; neighbours 2 Pt at 2.61–2.66 Å, 2 Pd at 2.70 Å, 6 Ce at 3.12–3.41 Å
Al ×1; neighbours 3 Pd at 2.61–2.70 Å, 1 Pt at 2.64 Å, 6 Ce at 3.12–3.41 Å
Al ×1; neighbours 3 Pd at 2.61–2.70 Å, 1 Pt at 2.64 Å, 6 Ce at 3.12–3.41 Å
Al ×1; neighbours 2 Pt at 2.60–2.67 Å, 2 Pd at 2.69 Å, 6 Ce at 3.13–3.38 Å
Al ×1; neighbours 1 Pt at 2.60 Å, 3 Pd at 2.68–2.72 Å, 6 Ce at 3.12–3.37 Å
Al ×1; neighbours 1 Pt at 2.61 Å, 3 Pd at 2.69–2.71 Å, 6 Ce at 3.12–3.39 Å
Al ×1; neighbours 2 Pd at 2.62–2.72 Å, 2 Pt at 2.66 Å, 6 Ce at 3.11–3.33 Å
Al ×1; neighbours 4 Pd at 2.61–2.70 Å, 6 Ce at 3.11–3.39 Å
Al ×1; neighbours 4 Pd at 2.61–2.70 Å, 6 Ce at 3.12–3.39 Å
Al ×1; neighbours 2 Pd at 2.62–2.73 Å, 2 Pt at 2.67 Å, 6 Ce at 3.12–3.34 Å
Al ×1; neighbours 2 Pd at 2.61–2.72 Å, 2 Pt at 2.66 Å, 6 Ce at 3.12–3.33 Å
Al ×1; neighbours 2 Pd at 2.61–2.71 Å, 2 Pt at 2.67 Å, 6 Ce at 3.12–3.33 Å
Pd ×1; neighbours 4 Al at 2.61–2.72 Å, 6 Ce at 2.87–3.81 Å
Pd ×1; neighbours 4 Al at 2.61–2.71 Å, 6 Ce at 2.86–3.81 Å
Pd ×1; neighbours 4 Al at 2.62–2.72 Å, 6 Ce at 2.89–3.79 Å
Pd ×1; neighbours 4 Al at 2.61–2.70 Å, 6 Ce at 2.88–3.80 Å
Pd ×1; neighbours 4 Al at 2.61–2.70 Å, 6 Ce at 2.89–3.79 Å
Pd ×1; neighbours 4 Al at 2.62–2.73 Å, 6 Ce at 2.87–3.81 Å
Pd ×1; neighbours 4 Al at 2.61–2.72 Å, 6 Ce at 2.85–3.86 Å
Pd ×1; neighbours 4 Al at 2.61–2.71 Å, 6 Ce at 2.85–3.86 Å
Pt ×1; neighbours 4 Al at 2.60–2.66 Å, 6 Ce at 2.89–3.77 Å
Pt ×1; neighbours 4 Al at 2.60–2.67 Å, 6 Ce at 2.90–3.80 Å
Pt ×1; neighbours 4 Al at 2.61–2.67 Å, 6 Ce at 2.92–3.78 Å
Pt ×1; neighbours 4 Al at 2.61–2.67 Å, 6 Ce at 2.89–3.77 Å
Volume 185.6 Å³ per formula unit, formation energy -0.923 eV/atom

Ce2YPd3Al3
Space group Amm2 (No. 38), 18 atoms in the conventional cell
Cell: a = 4.073 Å, b = 12.582 Å, c = 7.157 Å
Ce ×4; neighbours 6 Pd at 2.97–4.17 Å, 6 Al at 3.23–3.35 Å, 4 Ce at 3.71–4.07 Å, 2 Y at 3.75 Å
Y ×2; neighbours 5 Pd at 2.96 Å, 6 Al at 3.21–3.28 Å, 4 Ce at 3.75 Å, 2 Y at 4.07 Å
Al ×2; neighbours 4 Pd at 2.66–2.80 Å, 2 Al at 2.92 Å, 2 Y at 3.21 Å, 4 Ce at 3.35 Å
Al ×4; neighbours 4 Pd at 2.63–2.91 Å, 2 Al at 2.88–2.92 Å, 4 Ce at 3.23–3.35 Å, 2 Y at 3.28 Å
Pd ×4; neighbours 3 Al at 2.80–2.91 Å, 2 Y at 2.96 Å, 4 Ce at 2.97 Å
Pd ×2; neighbours 6 Al at 2.63–2.66 Å, 1 Y at 2.96 Å, 4 Ce at 3.06–4.17 Å
Volume 183.4 Å³ per formula unit, formation energy -0.876 eV/atom

CePrAl4
Space group F-43m (No. 216), 24 atoms in the conventional cell
Cell: a = 8.007 Å
Ce ×4; neighbours 12 Al at 3.32 Å, 4 Pr at 3.47 Å
Pr ×4; neighbours 12 Al at 3.32 Å, 4 Ce at 3.47 Å
Al ×16; neighbours 6 Al at 2.83 Å, 3 Ce at 3.32 Å, 3 Pr at 3.32 Å
Volume 128.3 Å³ per formula unit, formation energy -0.562 eV/atom

CePt3Al5
Space group Pnma (No. 62), 36 atoms in the conventional cell
Cell: a = 20.665 Å, b = 4.111 Å, c = 7.233 Å
Ce ×4; neighbours 12 Al at 3.20–3.80 Å, 8 Pt at 3.22–4.15 Å, 2 Ce at 4.11 Å
Al ×4; neighbours 5 Pt at 2.49–2.69 Å, 3 Al at 2.79–2.96 Å, 2 Ce at 3.49–3.80 Å
Al ×4; neighbours 4 Pt at 2.47–2.51 Å, 5 Al at 2.73–2.79 Å, 1 Ce at 3.20 Å
Al ×4; neighbours 4 Pt at 2.55–2.63 Å, 5 Al at 2.79–2.96 Å, 3 Ce at 3.26–3.56 Å
Al ×4; neighbours 4 Pt at 2.53–2.66 Å, 4 Al at 2.76–2.82 Å, 3 Ce at 3.44–3.56 Å
Al ×4; neighbours 4 Pt at 2.50–2.56 Å, 3 Al at 2.79–2.92 Å, 3 Ce at 3.34–3.43 Å
Pt ×4; neighbours 7 Al at 2.49–2.60 Å, 4 Ce at 3.23–4.15 Å
Pt ×4; neighbours 7 Al at 2.47–2.66 Å, 1 Pt at 3.01 Å, 2 Ce at 3.22 Å
Pt ×4; neighbours 7 Al at 2.50–2.69 Å, 1 Pt at 3.01 Å, 2 Ce at 3.22 Å
Volume 153.6 Å³ per formula unit, formation energy -1.058 eV/atom

CePtAl2
Space group Cmcm (No. 63), 16 atoms in the conventional cell
Cell: a = 4.237 Å, b = 10.889 Å, c = 6.964 Å
Ce ×4; neighbours 5 Pt at 3.02–3.85 Å, 10 Al at 3.18–3.48 Å, 4 Ce at 3.74–4.24 Å
Al ×8; neighbours 3 Pt at 2.54–2.59 Å, 3 Al at 2.70–3.01 Å, 5 Ce at 3.18–3.48 Å
Pt ×4; neighbours 6 Al at 2.54–2.59 Å, 5 Ce at 3.02–3.85 Å
Volume 80.3 Å³ per formula unit, formation energy -0.970 eV/atom

CeRhAl
Space group Pnma (No. 62), 24 atoms in the conventional cell
Cell: a = 7.103 Å, b = 4.211 Å, c = 15.845 Å
Ce ×4; neighbours 6 Rh at 2.92–4.01 Å, 6 Al at 3.14–3.34 Å, 6 Ce at 3.59–4.21 Å
Ce ×4; neighbours 6 Rh at 2.72–3.93 Å, 6 Al at 3.19–3.33 Å, 6 Ce at 3.60–4.21 Å
Al ×4; neighbours 4 Rh at 2.61–2.78 Å, 1 Al at 2.89 Å, 7 Ce at 3.19–3.34 Å
Al ×4; neighbours 4 Rh at 2.62–2.66 Å, 3 Al at 2.87–2.89 Å, 5 Ce at 3.14–3.29 Å
Rh ×4; neighbours 5 Al at 2.61–2.65 Å, 6 Ce at 2.72–4.01 Å
Rh ×4; neighbours 3 Al at 2.66–2.78 Å, 6 Ce at 2.92–3.01 Å
Volume 59.2 Å³ per formula unit, formation energy -0.872 eV/atom

CeRhAl4Si2
Space group P4/mmm (No. 123), 8 atoms in the conventional cell
Cell: a = 4.209 Å, c = 7.963 Å
Ce ×1; neighbours 8 Si at 3.19 Å, 8 Al at 3.38 Å, 2 Rh at 3.98 Å, 4 Ce at 4.21 Å
Al ×4; neighbours 2 Rh at 2.49 Å, 2 Si at 2.58 Å, 5 Al at 2.68–2.98 Å, 2 Ce at 3.38 Å
Si ×2; neighbours 1 Si at 2.28 Å, 4 Al at 2.58 Å, 4 Ce at 3.19 Å
Rh ×1; neighbours 8 Al at 2.49 Å, 2 Ce at 3.98 Å
Volume 141.1 Å³ per formula unit, formation energy -0.653 eV/atom

Ce2RuAl
Space group P6_3cm (No. 185), 24 atoms in the conventional cell
Cell: a = 7.844 Å, c = 9.797 Å
Ce ×6; neighbours 4 Ru at 2.47–3.41 Å, 12 Ce at 3.10–5.09 Å, 5 Al at 3.24–3.57 Å
Ce ×6; neighbours 4 Ru at 2.91–3.50 Å, 4 Al at 3.07–3.22 Å, 12 Ce at 3.10–5.08 Å
Al ×4; neighbours 3 Ru at 2.68 Å, 9 Ce at 3.07–3.57 Å
Al ×2; neighbours 3 Ru at 2.79 Å, 9 Ce at 3.18–3.32 Å
Ru ×6; neighbours 8 Ce at 2.47–3.50 Å, 3 Al at 2.68–2.79 Å
Volume 87.0 Å³ per formula unit, formation energy -0.484 eV/atom

* * *

Crystal structures (±0.07 eV per atom)

Ce2Ru2Al
Space group Cmce (No. 64), 20 atoms in the conventional cell
Cell: a = 5.874 Å, b = 10.206 Å, c = 6.773 Å
Ce ×8 at 0.5000 0.1583 0.5789
Al ×4 at 0.5000 0.5000 0.5000
Ru ×8 at 0.2500 0.3833 0.7500
Volume 101.5 Å³ per formula unit, formation energy -2.44 eV per formula unit

Ce5Ru3Al2
Space group I2_13 (No. 199), 40 atoms in the conventional cell
Cell: a = 9.706 Å
Ce ×8 at 0.1411 0.6411 0.8589
Ce ×12 at 0.8081 0.5000 0.7500
Al ×8 at 0.4532 0.9532 0.5468
Ru ×12 at 0.8779 0.0000 0.2500
Volume 228.6 Å³ per formula unit, formation energy -4.70 eV per formula unit
Same arrangement of atoms: La5Ru3Al2, Pr5Ru3Al2

CeScAl4
Space group F-43m (No. 216), 24 atoms in the conventional cell
Cell: a = 7.797 Å
Ce ×4 at 0.0000 0.0000 0.0000
Sc ×4 at 0.7500 0.7500 0.7500
Al ×16 at 0.1250 0.1250 0.3750
Volume 118.5 Å³ per formula unit, formation energy -2.94 eV per formula unit
Same arrangement of atoms: ScCu4Sn, Mg4LaY, SmNi4Cd, NdCu4In

CeAlSi2
Space group P-3m1 (No. 164), 8 atoms in the conventional cell
Cell: a = 4.131 Å, c = 11.143 Å
Ce ×2 at 0.0000 0.0000 0.8199
Al ×2 at 0.3333 0.6667 0.4161
Si ×2 at 0.6667 0.3333 0.9951
Si ×2 at 0.6667 0.3333 0.3541
Volume 82.3 Å³ per formula unit, formation energy -2.23 eV per formula unit
Same arrangement of atoms: LaAlSi2, PrAlSi2

CeTh3Al2
Space group Fmm2 (No. 42), 24 atoms in the conventional cell
Cell: a = 5.634 Å, b = 10.873 Å, c = 10.875 Å
Ce ×4 at 0.0000 0.5000 0.8423
Th ×4 at 0.5000 0.5000 0.6572
Th ×8 at 0.5000 0.1589 0.5005
Al ×8 at 0.2500 0.2500 0.7499
Volume 166.5 Å³ per formula unit, formation energy -1.80 eV per formula unit

CeTi2Al20
Space group Fd-3m (No. 227), 184 atoms in the conventional cell, origin choice 2
Cell: a = 14.615 Å
Ce ×8 at 0.8750 0.3750 0.8750
Ti ×16 at 0.5000 0.7500 0.2500
Al ×48 at 0.8750 0.3750 0.2374
Al ×96 at 0.6750 0.3092 0.8092
Al ×16 at 0.0000 0.2500 0.7500
Volume 390.2 Å³ per formula unit, formation energy -6.12 eV per formula unit
Same arrangement of atoms: GdCr2Al20, CaCr2Al20, PrTi2Al20, ErCr2Al20

* * *

Polymorphs of CeCu3Al2 (±7 meV/atom)

A) P6/mmm, 99.6 Å³ per formula unit, energy above the lowest 99 meV/atom; a = 5.371 Å, c = 3.988 Å
   Ce (0.000, 0.000, 0.000): 6 Al at 3.10 Å, 12 Cu at 3.34 Å, 2 Ce at 3.99 Å
   Al (0.667, 0.333, 0.000): 6 Cu at 2.53 Å, 3 Ce at 3.10 Å
   Cu (0.000, 0.500, 0.500): 4 Al at 2.53 Å, 4 Cu at 2.69 Å, 4 Ce at 3.34 Å

B) Cmmm, 97.7 Å³ per formula unit, energy above the lowest 0 meV/atom; a = 5.296 Å, b = 8.845 Å, c = 4.172 Å
   Ce (0.000, 0.000, 0.000): 10 Cu at 2.98–3.37 Å, 8 Al at 3.32 Å, 2 Ce at 4.17 Å
   Al (0.250, 0.750, 0.500): 6 Cu at 2.58 Å, 2 Al at 2.65 Å, 4 Ce at 3.32 Å
   Cu (0.000, 0.337, 0.000): 5 Cu at 2.53–3.07 Å, 4 Al at 2.59 Å, 3 Ce at 2.98–3.01 Å
   Cu (0.500, 0.000, 0.500): 4 Cu at 2.53 Å, 4 Al at 2.58 Å, 4 Ce at 3.37 Å

* * *

Polymorphs of CeCoAl

A) Amm2, 53.0 Å³ per formula unit, energy above the lowest 98 meV/atom
   Ce: 5 Co at 2.86–3.25 Å, 7 Al at 3.13–3.25 Å, 8 Ce at 3.27–4.93 Å
   Ce: 7 Ce at 2.82–4.93 Å, 7 Co at 3.01–3.15 Å, 5 Al at 3.10–3.22 Å
   Al: 4 Co at 2.52–2.66 Å, 2 Al at 2.72 Å, 6 Ce at 3.10–3.22 Å
   Al: 2 Co at 2.65–2.75 Å, 4 Al at 2.68–2.76 Å, 6 Ce at 3.17–3.25 Å
   Co: 6 Al at 2.65–2.75 Å, 6 Ce at 3.15–3.25 Å
   Co: 2 Al at 2.53 Å, 4 Co at 2.66–2.74 Å, 6 Ce at 2.86–3.08 Å
   Co: 2 Al at 2.52 Å, 4 Co at 2.66–2.74 Å, 6 Ce at 2.88–3.06 Å

B) C2/m, 55.5 Å³ per formula unit, energy above the lowest 0 meV/atom
   Ce: 5 Co at 2.31–3.41 Å, 7 Al at 3.18–3.43 Å, 8 Ce at 3.47–4.73 Å
   Al: 3 Co at 2.48–2.54 Å, 2 Al at 2.95–3.02 Å, 7 Ce at 3.18–3.43 Å
   Co: 5 Ce at 2.31–3.41 Å, 3 Al at 2.48–2.54 Å, 2 Co at 2.77 Å